# Crystal structure (calculated, ±0.7 kcal/mol per atom)

La2FeAs2O
Space group P-3m1 (No. 164), 6 atoms in the conventional cell
Cell: a = 3.903 Å, c = 8.460 Å
La ×2 at 0.3333 0.6667 0.6730; neighbours 3 O at 2.69 Å, 4 As at 2.90–3.71 Å, 3 Fe at 3.57 Å
Fe ×1 at 0.0000 0.0000 0.0000; neighbours 6 As at 2.44 Å, 6 La at 3.57 Å
As ×2 at 0.3333 0.6667 0.1115; neighbours 3 Fe at 2.44 Å, 4 La at 2.90–3.71 Å
O ×1 at 0.0000 0.0000 0.5000; neighbours 6 La at 2.69 Å
Volume 111.6 Å³ per formula unit, formation energy -209 kcal/mol

# Crystal structures

La3Ga5SiO14
Space group P3 (No. 143), 23 atoms in the conventional cell
Cell: a = 8.145 Å, c = 5.063 Å
La ×3 at 0.4165 0.4198 0.9782; neighbours 8 O at 2.34–3.10 Å
Ga ×3 at 0.7668 0.7661 0.4833; neighbours 4 O at 1.81–1.97 Å
Ga ×1 at 0.0000 0.0000 0.0008; neighbours 6 O at 1.96–2.02 Å
Ga ×1 at 0.3333 0.6667 0.4651; neighbours 4 O at 1.81–1.83 Å
Si ×1 at 0.6667 0.3333 0.5344; neighbours 4 O at 1.61–1.64 Å
O ×1 at 0.6667 0.3333 0.2161; neighbours 1 Si at 1.61 Å, 3 La at 2.74 Å
O ×1 at 0.3333 0.6667 0.8225; neighbours 1 Ga at 1.81 Å, 3 La at 2.55 Å
O ×3 at 0.1245 0.4666 0.3152; neighbours 2 Ga at 1.83–1.85 Å, 2 La at 2.39–3.10 Å
O ×3 at 0.8190 0.2845 0.6732; neighbours 1 Si at 1.64 Å, 1 Ga at 1.97 Å, 2 La at 2.63–2.67 Å
O ×3 at 0.1200 0.2293 0.7821; neighbours 2 Ga at 1.81–1.96 Å, 1 La at 2.34 Å
O ×3 at 0.8389 0.0501 0.2550; neighbours 2 Ga at 1.82–2.02 Å, 1 La at 2.38 Å
Volume 290.9 Å³ per formula unit, formation energy -1561 kcal/mol
Same arrangement of atoms: Nd3Ga5SiO14

---

Mg14CdHfO16
Space group P4/mmm (No. 123), 32 atoms in the conventional cell
Cell: a = 8.582 Å, c = 4.289 Å
Hf ×1 at 0.5000 0.5000 0.0000; neighbours 6 O at 2.14–2.18 Å
Mg ×2 at 0.0000 0.5000 0.0000; neighbours 6 O at 2.00–2.14 Å
Mg ×4 at 0.0000 0.2539 0.5000; neighbours 6 O at 2.11–2.18 Å
Mg ×4 at 0.5000 0.2435 0.5000; neighbours 6 O at 2.09–2.20 Å
Mg ×4 at 0.2459 0.2459 0.0000; neighbours 6 O at 2.12–2.18 Å
Cd ×1 at 0.0000 0.0000 0.0000; neighbours 6 O at 2.14–2.29 Å
O ×4 at 0.2674 0.0000 0.0000; neighbours 5 Mg at 2.00–2.15 Å, 1 Cd at 2.29 Å
O ×4 at 0.2459 0.5000 0.0000; neighbours 5 Mg at 2.11–2.18 Å, 1 Hf at 2.18 Å
O ×4 at 0.2508 0.2508 0.5000; neighbours 6 Mg at 2.14 Å
O ×1 at 0.0000 0.0000 0.5000; neighbours 2 Cd at 2.14 Å, 4 Mg at 2.18 Å
O ×2 at 0.0000 0.5000 0.5000; neighbours 6 Mg at 2.09–2.14 Å
O ×1 at 0.5000 0.5000 0.5000; neighbours 2 Hf at 2.14 Å, 4 Mg at 2.20 Å
Volume 315.9 Å³ per formula unit, formation energy -2089 kcal/mol
Same arrangement of atoms: SrMg14NbO16, KMg14CeO16, Mg14CoNbO16, Mg14ZnYO16